Crystal structure (computed, ±0.05 eV/atom)

Li2ZnSn
Space group F-43m (No. 216), 16 atoms in the conventional cell
Cell: a = 6.441 Å
Li ×4 at 0.2500 0.7500 0.7500; neighbours 4 Sn at 2.79 Å, 4 Li at 2.79 Å
Li ×4 at 0.5000 0.5000 0.5000; neighbours 4 Li at 2.79 Å, 4 Zn at 2.79 Å, 6 Sn at 3.22 Å
Zn ×4 at 0.7500 0.2500 0.2500; neighbours 4 Sn at 2.79 Å, 4 Li at 2.79 Å
Sn ×4 at 0.5000 0.0000 0.5000; neighbours 4 Zn at 2.79 Å, 10 Li at 2.79–3.22 Å
Volume 66.8 Å³ per formula unit, formation energy -0.358 eV/atom